Nd3M in I4/mmm (No. 139): M = Zn, Cd and Hg (calculated, from a machine-learned potential, ±0.05 eV/atom)

compound,a (Å),c (Å),volume per formula unit (Å³),energy of formation (eV/atom)
Nd3Zn,4.708,9.810,108.7,-0.060
Nd3Cd,4.808,10.005,115.6,-0.125
Nd3Hg,4.748,9.938,112.0,-0.258

XO in P6_3/mmc (No. 194): X = Ca, Sr and Ba (±0.03 eV per atom)

| compound | a (Å) | c (Å) | X–O distance (Å) | formation energy from the elements (eV per formula unit) |
| --- | --- | --- | --- | --- |
| CaO | 3.982 | 4.761 | 2.30 | −6.36 |
| SrO | 4.256 | 5.123 | 2.46 | −5.95 |
| BaO | 4.517 | 5.536 | 2.61 | −5.61 |

Pm3G in P6_3/mmc (No. 194): G = Pr, Nd, Sm, Eu, Tb, Dy, Ho, Er, Tm and Yb (±1.2 kcal/mol per atom)

| compound | a (Å) | c (Å) | volume per formula unit (Å³) | energy of formation (kcal/mol) |
| --- | --- | --- | --- | --- |
| Pm3Pr | 7.232 | 5.834 | 132.1 | 2 |
| Pm3Nd | 7.223 | 5.818 | 131.4 | 2 |
| Pm3Sm | 7.207 | 5.799 | 130.4 | 1 |
| Pm3Eu | 7.353 | 5.917 | 138.5 | 9 |
| Pm3Tb | 7.201 | 5.781 | 129.8 | 1 |
| Pm3Dy | 7.187 | 5.769 | 129.0 | 1 |
| Pm3Ho | 7.188 | 5.757 | 128.8 | 1 |
| Pm3Er | 7.183 | 5.753 | 128.5 | 1 |
| Pm3Tm | 7.178 | 5.746 | 128.2 | 1 |
| Pm3Yb | 7.249 | 5.826 | 132.6 | 5 |

Pm3G in I4/mmm (No. 139): G = Nd, Sm, Gd, Ho, Er, Tm and Yb (±5 kJ/mol per atom)

compound	a (Å)	c (Å)	G–Pm distance (Å)	formation energy from the elements (kJ/mol)
Pm3Nd	5.061	10.115	3.58	6
Pm3Sm	5.047	10.097	3.57	6
Pm3Gd	5.052	10.109	3.57	9
Pm3Ho	5.027	10.055	3.55	8
Pm3Er	5.026	10.042	3.55	7
Pm3Tm	5.027	10.014	3.55	8
Pm3Yb	5.084	10.163	3.59	24

Pr3Q in P6_3/mmc (No. 194): Q = Gd, Tb, Dy, Ho, Er and Yb

{"compound": "Pr3Gd", "a (Å)": "7.281", "c (Å)": "5.864", "volume per formula unit (Å³)": "134.6", "formation energy (kJ/mol)": "10"}
{"compound": "Pr3Tb", "a (Å)": "7.264", "c (Å)": "5.844", "volume per formula unit (Å³)": "133.5", "formation energy (kJ/mol)": "9"}
{"compound": "Pr3Dy", "a (Å)": "7.253", "c (Å)": "5.833", "volume per formula unit (Å³)": "132.9", "formation energy (kJ/mol)": "9"}
{"compound": "Pr3Ho", "a (Å)": "7.252", "c (Å)": "5.822", "volume per formula unit (Å³)": "132.6", "formation energy (kJ/mol)": "9"}
{"compound": "Pr3Er", "a (Å)": "7.248", "c (Å)": "5.812", "volume per formula unit (Å³)": "132.2", "formation energy (kJ/mol)": "9"}
{"compound": "Pr3Yb", "a (Å)": "7.332", "c (Å)": "5.880", "volume per formula unit (Å³)": "136.9", "formation energy (kJ/mol)": "17"}

Rh2CdT in Fm-3m (No. 225): T = Ga, In and Tl (±1.2 kcal/mol per atom)

| compound | a (Å) | T–Rh distance (Å) | formation energy from the elements (kcal/mol) |
| --- | --- | --- | --- |
| Rh2CdGa | 6.165 | 2.67 | -43 |
| Rh2CdIn | 6.331 | 2.74 | -39 |
| Rh2CdTl | 6.398 | 2.77 | -15 |